Crystal structures (calculated, ±0.7 kcal/mol per atom)

LiCrVP2O8F2
Space group P-1 (No. 2), 30 atoms in the conventional cell
Cell: a = 5.048 Å, b = 7.168 Å, c = 10.065 Å, α = 102.60 °, β = 99.56 °, γ = 106.22 °
Li ×2 at 0.8441 0.5935 0.7831; neighbours 1 F at 1.89 Å, 4 O at 1.99–2.27 Å
V ×1 at 0.5000 0.5000 0.5000; neighbours 4 O at 1.78–1.97 Å, 2 F at 1.94 Å
V ×1 at 0.0000 0.0000 0.0000; neighbours 4 O at 1.82–1.96 Å, 2 F at 1.90 Å
Cr ×2 at 0.7624 0.7536 0.2516; neighbours 4 O at 1.91–2.00 Å, 2 F at 1.92–1.95 Å
P ×2 at 0.8687 0.1981 0.4350; neighbours 4 O at 1.50–1.57 Å
P ×2 at 0.3801 0.6950 0.9444; neighbours 4 O at 1.51–1.58 Å
O ×2 at 0.6775 0.3363 0.4265; neighbours 1 P at 1.57 Å, 1 V at 1.78 Å
O ×2 at 0.4344 0.6755 0.0918; neighbours 1 P at 1.51 Å, 1 Cr at 1.96 Å
O ×2 at 0.2159 0.8512 0.9362; neighbours 1 P at 1.58 Å, 1 V at 1.82 Å, 1 Li at 2.27 Å
O ×2 at 0.6930 0.9974 0.3317; neighbours 1 P at 1.50 Å, 1 Cr at 1.91 Å
O ×2 at 0.3420 0.2315 0.1012; neighbours 1 P at 1.54 Å, 1 V at 1.96 Å, 1 Li at 2.05 Å
O ×2 at 0.9385 0.1940 0.5856; neighbours 1 P at 1.51 Å, 1 Cr at 1.92 Å
O ×2 at 0.1747 0.5036 0.8361; neighbours 1 P at 1.52 Å, 1 Li at 1.99 Å, 1 Cr at 2.00 Å
O ×2 at 0.8661 0.6992 0.6126; neighbours 1 P at 1.54 Å, 1 V at 1.97 Å, 1 Li at 2.03 Å
F ×2 at 0.4889 0.6044 0.3380; neighbours 1 Li at 1.89 Å, 1 V at 1.94 Å, 1 Cr at 1.95 Å
F ×2 at 0.9816 0.1007 0.8403; neighbours 1 V at 1.90 Å, 1 Cr at 1.92 Å
Volume 165.6 Å³ per formula unit, formation energy -905 kcal/mol

---

Ca3Fe15O25
Space group P1 (No. 1), 86 atoms in the conventional cell
Cell: a = 5.939 Å, b = 5.941 Å, c = 31.595 Å, α = 90.01 °, β = 95.38 °, γ = 119.99 °
Ca: neighbours 7 O at 2.26–3.02 Å
Fe: neighbours 4 to 6 O at 1.85–2.59 Å
O: neighbours 2 to 5 Fe at 1.85–2.59 Å, 0 to 2 Ca at 2.26–3.02 Å
Volume 479.9 Å³ per formula unit, formation energy -1917 kcal/mol

---

ZrSiO4
Space group I4_1/a (No. 88), 24 atoms in the conventional cell, origin choice 2
Cell: a = 4.718 Å, c = 10.453 Å
Zr ×4 at 0.5000 0.2500 0.3750; neighbours 8 O at 2.14–2.25 Å
Si ×4 at 0.5000 0.2500 0.8750; neighbours 4 O at 1.65 Å
O ×16 at 0.2592 0.4067 0.5470; neighbours 1 Si at 1.65 Å, 2 Zr at 2.14–2.25 Å
Volume 58.2 Å³ per formula unit, formation energy -481 kcal/mol